Relaxed crystal structures (calculated, from a machine-learned potential, ±3 kJ/mol per atom)

### Na2LiAlF6
Space group Fm-3m (No. 225), 40 atoms in the conventional cell
Cell: a = 7.468 Å
Na ×8 at 0.2500 0.7500 0.7500; neighbours 12 F at 2.64 Å
Li ×4 at 0.0000 0.0000 0.5000; neighbours 6 F at 1.95 Å
Al ×4 at 0.0000 0.5000 0.5000; neighbours 6 F at 1.79 Å
F ×24 at 0.0000 0.0000 0.2391; neighbours 1 Al at 1.79 Å, 1 Li at 1.95 Å, 4 Na at 2.64 Å
Volume 104.1 Å³ per formula unit, formation energy -3329 kJ/mol

---

### Ho6N8O33
Space group P1 (No. 1), 47 atoms in the conventional cell
Cell: a = 7.941 Å, b = 8.762 Å, c = 10.587 Å, α = 101.84 °, β = 102.50 °, γ = 91.28 °
Ho ×1 at 0.1175 0.4089 0.2319; neighbours 9 O at 2.17–2.74 Å
Ho ×1 at 0.8516 0.5545 0.7028; neighbours 10 O at 2.16–3.18 Å
Ho ×1 at 0.1908 0.3048 0.6892; neighbours 8 O at 2.10–2.51 Å
Ho ×1 at 0.7765 0.6587 0.3483; neighbours 10 O at 2.15–2.80 Å
Ho ×1 at 0.7495 0.2814 0.4210; neighbours 8 O at 2.18–2.61 Å
Ho ×1 at 0.2905 0.7536 0.6262; neighbours 9 O at 2.18–2.57 Å
N ×1 at 0.5560 0.3738 0.7873; neighbours 3 O at 1.24–1.26 Å
N ×1 at 0.4551 0.5546 0.1761; neighbours 3 O at 1.24 Å
N ×1 at 0.3998 0.1973 0.2441; neighbours 3 O at 1.23–1.28 Å
N ×1 at 0.6500 0.8287 0.7544; neighbours 3 O at 1.22–1.29 Å
N ×1 at 0.0543 0.3012 0.9125; neighbours 3 O at 1.23–1.26 Å
N ×1 at 0.8804 0.7002 0.1070; neighbours 3 O at 1.21–1.31 Å
N ×1 at 0.2662 0.0327 0.5160; neighbours 3 O at 1.22–1.30 Å
N ×1 at 0.6939 0.9765 0.4820; neighbours 3 O at 1.24–1.26 Å
O ×1 at 0.9814 0.2792 0.3383; neighbours 1 O at 1.53 Å, 2 Ho at 2.17–2.20 Å
O ×1 at 0.1161 0.6777 0.7424; neighbours 1 O at 1.50 Å, 2 Ho at 2.21–2.26 Å
O ×1 at 0.4277 0.3296 0.3265; neighbours 1 N at 1.28 Å, 2 Ho at 2.61 Å
O ×1 at 0.5844 0.6864 0.7079; neighbours 1 N at 1.29 Å, 2 Ho at 2.44 Å
O ×1 at 0.3190 0.9171 0.4555; neighbours 1 N at 1.22 Å, 1 Ho at 2.57 Å
O ×1 at 0.6292 0.0956 0.5307; neighbours 1 N at 1.24 Å, 1 Ho at 2.47 Å
O ×1 at 0.4641 0.3300 0.8562; neighbours 1 N at 1.24 Å, 1 Ho at 2.46 Å
O ×1 at 0.4731 0.6765 0.2655; neighbours 1 N at 1.26 Å, 1 Ho at 2.40 Å
O ×1 at 0.8499 0.3703 0.2612; neighbours 1 O at 1.53 Å, 3 Ho at 2.24–2.63 Å
O ×1 at 0.2485 0.5618 0.7203; neighbours 1 O at 1.50 Å, 3 Ho at 2.18–3.12 Å
O ×1 at 0.0309 0.7580 0.4814; neighbours 1 O at 1.48 Å, 2 Ho at 2.24–2.29 Å
O ×1 at 0.9269 0.3285 0.6150; neighbours 3 Ho at 2.10–2.18 Å
O ×1 at 0.5175 0.1079 0.2445; neighbours 1 N at 1.23 Å, 1 Ho at 2.53 Å
O ×1 at 0.5460 0.9315 0.7626; neighbours 1 N at 1.24 Å, 1 Ho at 2.51 Å
O ×1 at 0.2376 0.0302 0.6321; neighbours 1 N at 1.30 Å, 2 Ho at 2.42–2.46 Å
O ×1 at 0.7925 0.9853 0.4045; neighbours 1 N at 1.26 Å, 2 Ho at 2.60–2.80 Å
O ×1 at 0.2393 0.5830 0.4236; neighbours 1 O at 1.47 Å, 2 Ho at 2.28–2.30 Å
O ×1 at 0.7396 0.5311 0.4943; neighbours 3 Ho at 2.15–2.18 Å
O ×1 at 0.7075 0.4279 0.8361; neighbours 1 N at 1.24 Å, 1 Ho at 2.41 Å
O ×1 at 0.3082 0.4960 0.1155; neighbours 1 N at 1.25 Å, 1 Ho at 2.35 Å
O ×1 at 0.8073 0.8513 0.7834; neighbours 1 N at 1.22 Å, 1 Ho at 2.62 Å
O ×1 at 0.2553 0.1665 0.1681; neighbours 1 N at 1.24 Å, 1 Ho at 2.45 Å
O ×1 at 0.0730 0.5927 0.4636; neighbours 2 O at 1.47 Å, 3 Ho at 2.35–2.74 Å
O ×1 at 0.4918 0.3642 0.6655; neighbours 1 N at 1.26 Å, 2 Ho at 2.51–3.18 Å
O ×1 at 0.5865 0.4914 0.1518; neighbours 1 N at 1.24 Å, 1 Ho at 2.46 Å
O ×1 at 0.9919 0.2981 0.0092; neighbours 1 N at 1.23 Å, 1 Ho at 2.34 Å
O ×1 at 0.9201 0.6945 0.0026; neighbours 1 N at 1.21 Å, 1 Ho at 3.08 Å
O ×1 at 0.0754 0.4277 0.8768; neighbours 1 N at 1.26 Å, 2 Ho at 2.43–2.70 Å
O ×1 at 0.9679 0.6302 0.1953; neighbours 1 N at 1.31 Å, 2 Ho at 2.35–2.43 Å
O ×1 at 0.2379 0.1549 0.4759; neighbours 1 N at 1.24 Å, 1 Ho at 2.48 Å
O ×1 at 0.6634 0.8467 0.5063; neighbours 1 N at 1.25 Å, 1 Ho at 2.43 Å
O ×1 at 0.0997 0.1802 0.8471; neighbours 1 N at 1.25 Å, 1 Ho at 2.40 Å
O ×1 at 0.7582 0.7711 0.1416; neighbours 1 N at 1.25 Å, 1 Ho at 2.56 Å
Volume 702.2 Å³ per formula unit, formation energy -6107 kJ/mol

---

### Ba3SmInS6
Space group R-3c (No. 167), 66 atoms in the conventional cell
Cell: a = 12.040 Å, c = 13.834 Å
Ba ×18 at 0.0472 0.7139 0.5833; neighbours 8 S at 3.15–3.31 Å
Sm ×6 at 0.0000 0.0000 0.2500; neighbours 6 S at 2.79 Å
In ×6 at 0.0000 0.0000 0.5000; neighbours 6 S at 2.62 Å
S ×36 at 0.1574 0.1849 0.3847; neighbours 1 In at 2.62 Å, 1 Sm at 2.79 Å, 4 Ba at 3.15–3.31 Å
Volume 289.5 Å³ per formula unit, formation energy -2253 kJ/mol

---

Relaxed crystal structures (±0.05 eV per atom)

### Mg17Ce2
Space group P6_3/mmc (No. 194), 38 atoms in the conventional cell
Cell: a = 10.281 Å, c = 10.095 Å
Ce ×2 at 0.0000 0.0000 0.7500; neighbours 18 Mg at 3.56–3.99 Å, 2 Ce at 5.05 Å
Ce ×2 at 0.3333 0.6667 0.7500; neighbours 20 Mg at 3.53–3.90 Å
Mg ×6 at 0.0000 0.5000 0.0000; neighbours 10 Mg at 3.00–3.13 Å, 2 Ce at 3.90 Å
Mg ×12 at 0.1625 0.3250 0.9777; neighbours 9 Mg at 2.93–3.28 Å, 3 Ce at 3.70–3.99 Å
Mg ×12 at 0.6376 0.9658 0.2500; neighbours 10 Mg at 3.00–3.45 Å, 2 Ce at 3.56–3.64 Å
Mg ×4 at 0.3333 0.6667 0.4005; neighbours 13 Mg at 3.04–3.45 Å, 1 Ce at 3.53 Å
Volume 462.0 Å³ per formula unit, formation energy -1.24 eV per formula unit

---

### B2C3N6
Space group R-3c (No. 167), 66 atoms in the conventional cell
Cell: a = 8.116 Å, c = 16.562 Å
B ×12 at 0.0000 0.0000 0.4061; neighbours 3 N at 1.43 Å
C ×18 at 0.2591 0.3333 0.5833; neighbours 2 N at 1.21 Å
N ×36 at 0.5035 0.1470 0.4265; neighbours 1 C at 1.21 Å, 1 B at 1.43 Å
Volume 157.5 Å³ per formula unit, formation energy -0.13 eV per formula unit

---

### Na3GaSnSi2SO12
Space group Cc (No. 9), 80 atoms in the conventional cell
Cell: a = 15.250 Å, b = 8.812 Å, c = 8.825 Å, β = 124.86 °
Na ×4 at 0.3106 0.5590 0.7338; neighbours 7 O at 2.26–2.70 Å
Na ×4 at 0.1652 0.0751 0.7209; neighbours 8 O at 2.29–2.82 Å
Na ×4 at 0.2398 0.2599 0.4906; neighbours 6 O at 2.26–2.55 Å
Ga ×4 at 0.1053 0.2560 0.0633; neighbours 6 O at 1.88–2.30 Å
Si ×4 at 0.1482 0.4021 0.7665; neighbours 4 O at 1.60–1.67 Å
Si ×4 at 0.5046 0.4539 0.7541; neighbours 4 O at 1.62–1.64 Å
Sn ×4 at 0.3971 0.2574 0.9415; neighbours 6 O at 1.93–2.16 Å
S ×4 at 0.3563 0.9033 0.7485; neighbours 4 O at 1.44–1.48 Å
O ×4 at 0.1665 0.3595 0.9593; neighbours 1 Si at 1.60 Å, 1 Ga at 1.88 Å, 1 Na at 2.26 Å
O ×4 at 0.0781 0.0654 0.9292; neighbours 1 Si at 1.62 Å, 1 Ga at 1.96 Å, 2 Na at 2.45–2.82 Å
O ×4 at 0.9634 0.3594 0.8954; neighbours 1 S at 1.44 Å, 1 Ga at 2.01 Å
O ×4 at 0.3355 0.1231 0.0649; neighbours 1 S at 1.48 Å, 1 Sn at 2.15 Å, 1 Na at 2.67 Å
O ×4 at 0.4167 0.4473 0.0718; neighbours 1 Si at 1.64 Å, 1 Sn at 1.95 Å, 2 Na at 2.64–2.70 Å
O ×4 at 0.5395 0.1746 0.0965; neighbours 1 Si at 1.62 Å, 1 Sn at 1.93 Å, 1 Na at 2.71 Å
O ×4 at 0.2798 0.1794 0.2675; neighbours 1 S at 1.46 Å, 1 Ga at 2.30 Å, 3 Na at 2.40–2.73 Å
O ×4 at 0.0849 0.1423 0.2272; neighbours 1 Si at 1.62 Å, 1 Ga at 1.92 Å, 2 Na at 2.29–2.40 Å
O ×4 at 0.1589 0.4189 0.2458; neighbours 1 Si at 1.61 Å, 1 Ga at 1.95 Å, 2 Na at 2.26–2.38 Å
O ×4 at 0.2415 0.3124 0.7569; neighbours 1 Si at 1.67 Å, 1 Sn at 2.03 Å, 3 Na at 2.33–2.47 Å
O ×4 at 0.4210 0.3476 0.7639; neighbours 1 Si at 1.62 Å, 1 Sn at 1.97 Å, 2 Na at 2.42–2.54 Å
O ×4 at 0.3374 0.0675 0.7525; neighbours 1 S at 1.48 Å, 1 Sn at 2.16 Å, 2 Na at 2.48–2.55 Å
Volume 243.3 Å³ per formula unit, formation energy -46.32 eV per formula unit